Crystal structures of Nd2WO6 (computed, from a machine-learned potential, ±7 meV/atom)

a) P2_12_12_1, 124.6 Å³ per formula unit, relative energy 10 meV/atom; a = 5.344 Å, b = 9.208 Å, c = 10.131 Å
   Nd: 7 to 9 O at 2.30–3.26 Å
   W: 6 O at 1.84–2.01 Å
   O: 1 W at 1.84–2.01 Å, 2 to 3 Nd at 2.30–3.26 Å
b) C2/c, 122.2 Å³ per formula unit, relative energy 0 meV/atom; a = 16.540 Å, b = 11.289 Å, c = 5.489 Å, β = 107.5 °
   Nd: 8 O at 2.25–2.77 Å
   W: 5 O at 1.80–2.11 Å
   O: 0 to 1 W at 1.80–2.11 Å, 2 to 4 Nd at 2.25–2.77 Å

---

Crystal structures of Nd2Zr2O7 (±1.7 kcal/mol)

1) Pmma, 146.8 Å³ per formula unit, energy above the lowest 60.8 kcal/mol; a = 7.491 Å, b = 3.627 Å, c = 10.805 Å
   Nd: 6 O at 2.24–2.36 Å
   Zr: 8 O at 2.14–2.51 Å
   O: 0 to 3 Nd at 2.24–2.36 Å, 1 to 4 Zr at 2.14–2.51 Å

2) Fd-3m, 150.0 Å³ per formula unit, energy above the lowest 0.0 kcal/mol; a = 10.627 Å
   Nd: 8 O at 2.30–2.57 Å
   Zr: 6 O at 2.09 Å
   O: 2 to 4 Nd at 2.30–2.57 Å, 0 to 2 Zr at 2.09 Å

3) Fd-3m, 144.2 Å³ per formula unit, energy above the lowest 88.8 kcal/mol; a = 10.488 Å
   Nd: 6 O at 2.31 Å
   Zr: 8 O at 2.24–2.27 Å
   O: 2 to 4 Zr at 2.24–2.27 Å, 0 to 2 Nd at 2.31 Å

---

Crystal structures of Nd3Au (±3 kJ/mol)

A) I4/mmm, 106.0 Å³ per formula unit, energy above the lowest 47.8 kJ/mol
   Nd: 12 Nd at 3.25–4.59 Å, 4 Au at 3.41 Å
   Nd: 4 Au at 3.25 Å, 12 Nd at 3.41–4.59 Å
   Au: 12 Nd at 3.25–3.41 Å
B) P6_3/m, 113.4 Å³ per formula unit, energy above the lowest 0.0 kJ/mol
   Nd: 4 Au at 2.96–4.11 Å, 10 Nd at 3.45–3.97 Å
   Au: 12 Nd at 2.96–4.11 Å